## Relaxed crystal structure (calculated, ±5 kJ/mol per atom)

ScNi3
Space group Pm-3m (No. 221), 4 atoms in the conventional cell
Cell: a = 3.696 Å
Sc ×1 at 0.5000 0.5000 0.5000
Ni ×3 at 0.5000 0.0000 0.0000
Volume 50.5 Å³ per formula unit, formation energy -153 kJ/mol
Same arrangement of atoms: PaGa3, SrTl3, UMn3, SmSn3